Polymorphs of AlO2 (computed, ±1.9 kJ/mol)

1) C2/m, 27.3 Å³ per formula unit, relative energy 0.0 kJ/mol; a = 10.547 Å, b = 2.888 Å, c = 3.655 Å, β = 101.1 °
   Al (0.670, 0.000, 0.703): 6 O at 1.86–1.94 Å
   O (0.795, 0.500, 0.777): 4 Al at 1.86–1.94 Å
   O (0.553, 0.500, 0.658): 1 O at 1.45 Å, 2 Al at 1.89 Å
2) Pnma, 31.8 Å³ per formula unit, relative energy 84.3 kJ/mol; a = 9.345 Å, b = 2.895 Å, c = 4.700 Å
   Al (0.665, 0.250, 0.557): 6 O at 1.78–2.17 Å
   O (0.971, 0.250, 0.846): 3 Al at 1.87–2.17 Å
   O (0.227, 0.750, 0.756): 3 Al at 1.78 Å
3) Cmcm, 30.3 Å³ per formula unit, relative energy 118.1 kJ/mol; a = 3.430 Å, b = 4.917 Å, c = 7.189 Å
   Al (0.000, 0.584, 0.750): 5 O at 1.81–1.84 Å
   O (0.500, 0.000, 0.000): 2 Al at 1.84 Å
   O (0.000, 0.952, 0.750): 3 Al at 1.81–1.84 Å

Polymorphs of AlP (±0.3 kcal/mol)

1) P6_3mc, 40.6 Å³ per formula unit, energy above the lowest 0.3 kcal/mol
   Al: 4 P at 2.36 Å
   P: 4 Al at 2.36 Å

2) F-43m, 40.6 Å³ per formula unit, energy above the lowest 0.0 kcal/mol
   Al: 4 P at 2.36 Å
   P: 4 Al at 2.36 Å

3) P1, 41.2 Å³ per formula unit, energy above the lowest 25.0 kcal/mol
   Al: 3 P at 2.36–2.40 Å, 2 Al at 2.71–3.02 Å
   Al: 2 P at 2.32–2.35 Å, 3 Al at 2.58–2.84 Å
   Al: 3 P at 2.35–2.39 Å, 3 Al at 2.58–3.02 Å
   Al: 3 P at 2.37 Å, 2 Al at 2.76–2.84 Å
   P: 1 P at 2.18 Å, 2 Al at 2.32–2.35 Å
   P: 1 P at 2.25 Å, 3 Al at 2.38–2.40 Å
   P: 4 Al at 2.36–2.39 Å
   P: 2 P at 2.18–2.25 Å, 2 Al at 2.35–2.39 Å

Polymorphs of AlPO4 (±0.9 kcal/mol)

1) Cmc2_1, 113.6 Å³ per formula unit, relative energy 4.5 kcal/mol; a = 33.439 Å, b = 14.565 Å, c = 8.398 Å
   Al: 4 O at 1.71–1.76 Å
   P: 4 O at 1.51–1.53 Å
   O: 1 P at 1.51–1.53 Å, 1 Al at 1.71–1.76 Å

2) P1, 108.1 Å³ per formula unit, relative energy 42.4 kcal/mol; a = 8.144 Å, b = 13.381 Å, c = 13.515 Å, α = 61.7 °, β = 89.4 °, γ = 89.5 °
   Al: 4 O at 1.65–1.99 Å
   P: 4 O at 1.44–1.61 Å
   O: 0 to 2 P at 1.44–1.61 Å, 0 to 2 Al at 1.65–1.99 Å

3) P3_221, 76.1 Å³ per formula unit, relative energy 0.0 kcal/mol; a = 4.916 Å, c = 10.904 Å
   Al: 4 O at 1.73 Å
   P: 4 O at 1.52 Å
   O: 1 P at 1.52 Å, 1 Al at 1.73 Å

4) P-1, 82.5 Å³ per formula unit, relative energy 64.2 kcal/mol; a = 8.491 Å, b = 8.694 Å, c = 9.494 Å, α = 96.2 °, β = 108.4 °, γ = 91.4 °
   Al: 4 to 5 O at 1.71–1.96 Å
   P: 3 to 4 O at 1.48–1.63 Å, 0 to 1 P at 2.20 Å
   O: 0 to 3 Al at 1.71–1.96 Å, 0 to 2 P at 1.48–1.63 Å, 0 to 1 O at 1.47 Å

Polymorphs of AlPO6 (±7 meV/atom)

a) P2_1/c, 108.0 Å³ per formula unit, energy above the lowest 0 meV/atom
   Al: 4 O at 1.73–1.75 Å
   P: 4 O at 1.51 Å
   O: 0 to 1 P at 1.51 Å, 0 to 1 Al at 1.73–1.75 Å, 0 to 1 O at 1.20 Å
b) P1, 134.0 Å³ per formula unit, energy above the lowest 123 meV/atom
   Al: 4 O at 1.72–1.74 Å
   P: 4 O at 1.51–1.53 Å
   O: 0 to 1 P at 1.51–1.53 Å, 0 to 1 Al at 1.72–1.74 Å, 0 to 2 O at 1.21–1.27 Å
c) Pbca, 96.0 Å³ per formula unit, energy above the lowest 637 meV/atom
   Al: 6 O at 1.78–2.18 Å
   P: 4 O at 1.52 Å
   O: 0 to 1 P at 1.52 Å, 1 Al at 1.78–2.18 Å